# Crystal structures (calculated, machine-learned potential, ±3 kJ/mol per atom)

Li3Mn2O5
Space group P-1 (No. 2), 20 atoms in the conventional cell
Cell: a = 2.893 Å, b = 4.989 Å, c = 11.897 Å, α = 95.71 °, β = 94.33 °, γ = 91.13 °
Li ×1 at 0.5000 0.0000 0.5000; neighbours 6 O at 2.14–2.19 Å
Li ×1 at 0.0000 0.5000 0.5000; neighbours 6 O at 2.02–2.08 Å
Li ×2 at 0.9327 0.7911 0.3063; neighbours 6 O at 1.98–2.16 Å
Li ×2 at 0.3057 0.6036 0.0986; neighbours 6 O at 2.06–2.35 Å
Mn ×2 at 0.4339 0.3058 0.3092; neighbours 6 O at 1.77–2.03 Å
Mn ×2 at 0.8231 0.0936 0.1029; neighbours 6 O at 1.88–2.22 Å, 1 Mn at 2.81 Å
O ×2 at 0.0440 0.8358 0.6101; neighbours 2 Mn at 1.91 Å, 4 Li at 2.02–2.19 Å
O ×2 at 0.4631 0.6223 0.3914; neighbours 1 Mn at 1.77 Å, 5 Li at 1.98–2.17 Å
O ×2 at 0.8999 0.4171 0.2094; neighbours 3 Mn at 1.95–2.00 Å, 3 Li at 2.09–2.35 Å
O ×2 at 0.2233 0.2358 0.9999; neighbours 3 Mn at 1.92–2.22 Å, 3 Li at 2.06–2.08 Å
O ×2 at 0.5885 0.0352 0.7992; neighbours 3 Mn at 1.88–2.14 Å, 3 Li at 2.07–2.16 Å
Volume 85.2 Å³ per formula unit, formation energy -2079 kJ/mol

LiMnO2
Space group P-1 (No. 2), 32 atoms in the conventional cell
Cell: a = 5.819 Å, b = 5.833 Å, c = 8.283 Å, α = 89.97 °, β = 89.98 °, γ = 89.81 °
Li ×2 at 0.2515 0.7455 0.7479; neighbours 6 O at 2.04–2.09 Å
Li ×2 at 0.2518 0.7444 0.2522; neighbours 6 O at 2.04–2.09 Å
Li ×2 at 0.7420 0.7573 0.7528; neighbours 6 O at 1.98–2.27 Å
Li ×1 at 0.5000 0.0000 0.0000; neighbours 6 O at 1.96–2.26 Å
Li ×1 at 0.0000 0.5000 0.5000; neighbours 6 O at 2.19 Å
Mn ×1 at 0.5000 0.5000 0.5000; neighbours 6 O at 1.93–2.20 Å
Mn ×1 at 0.0000 0.0000 0.0000; neighbours 6 O at 2.17–2.19 Å
Mn ×1 at 0.0000 0.0000 0.5000; neighbours 6 O at 1.94–2.18 Å
Mn ×1 at 0.5000 0.5000 0.0000; neighbours 6 O at 1.95–2.22 Å
Mn ×2 at 0.7501 0.7499 0.2505; neighbours 6 O at 1.92–2.19 Å
Mn ×1 at 0.5000 0.0000 0.5000; neighbours 6 O at 1.89–1.94 Å
Mn ×1 at 0.0000 0.5000 0.0000; neighbours 6 O at 1.95–2.16 Å
O ×2 at 0.5168 0.9836 0.2722; neighbours 2 Mn at 1.89–1.93 Å, 4 Li at 2.09–2.26 Å
O ×2 at 0.0170 0.4818 0.7646; neighbours 2 Mn at 1.92–1.96 Å, 4 Li at 2.05–2.27 Å
O ×2 at 0.7253 0.7494 0.9917; neighbours 2 Li at 1.96–1.98 Å, 4 Mn at 1.96–2.17 Å
O ×2 at 0.2499 0.2189 0.4855; neighbours 4 Mn at 1.94–2.20 Å, 2 Li at 1.98–2.19 Å
O ×2 at 0.2809 0.7516 0.5005; neighbours 3 Mn at 1.93–2.18 Å, 3 Li at 2.06–2.20 Å
O ×2 at 0.7509 0.2774 0.0000; neighbours 3 Mn at 1.95–2.17 Å, 3 Li at 2.09–2.18 Å
O ×2 at 0.5148 0.5142 0.2673; neighbours 3 Mn at 1.93–2.22 Å, 3 Li at 2.04–2.19 Å
O ×2 at 0.0135 0.0143 0.7358; neighbours 3 Mn at 1.95–2.19 Å, 3 Li at 2.09–2.19 Å
Volume 35.1 Å³ per formula unit, formation energy -830 kJ/mol

LiMnO2
Space group Pnnm (No. 58), 8 atoms in the conventional cell
Cell: a = 5.023 Å, b = 5.093 Å, c = 2.788 Å
Li ×2 at 0.0000 0.5000 0.5000; neighbours 6 O at 2.07–2.15 Å
Mn ×2 at 0.5000 0.5000 0.5000; neighbours 6 O at 1.92–2.28 Å, 2 Mn at 2.79 Å
O ×4 at 0.2864 0.3481 0.0000; neighbours 3 Mn at 1.92–2.28 Å, 3 Li at 2.07–2.15 Å
Volume 35.7 Å³ per formula unit, formation energy -830 kJ/mol

LiMn8O16
Space group Pc (No. 7), 50 atoms in the conventional cell
Cell: a = 9.431 Å, b = 5.720 Å, c = 13.514 Å, β = 132.73 °
Li ×2 at 0.9231 0.3793 0.4317; neighbours 2 O at 1.99 Å
Mn ×2 at 0.5191 0.6262 0.3486; neighbours 6 O at 1.87–1.94 Å
Mn ×2 at 0.5191 0.1238 0.3482; neighbours 6 O at 1.87–1.94 Å
Mn ×2 at 0.1765 0.6254 0.8316; neighbours 6 O at 1.87–1.95 Å
Mn ×2 at 0.1740 0.1245 0.8309; neighbours 6 O at 1.88–1.92 Å
Mn ×2 at 0.8141 0.1241 0.1589; neighbours 6 O at 1.87–1.94 Å
Mn ×2 at 0.8135 0.6260 0.1589; neighbours 6 O at 1.88–1.94 Å
Mn ×2 at 0.4693 0.1247 0.6420; neighbours 6 O at 1.88–1.92 Å
Mn ×2 at 0.4685 0.6252 0.6406; neighbours 6 O at 1.87–1.94 Å
O ×2 at 0.5996 0.8752 0.6428; neighbours 3 Mn at 1.88 Å
O ×2 at 0.5995 0.3748 0.6429; neighbours 3 Mn at 1.88 Å
O ×2 at 0.7198 0.8750 0.0381; neighbours 3 Mn at 1.87–1.89 Å
O ×2 at 0.7192 0.3751 0.0382; neighbours 3 Mn at 1.88 Å
O ×2 at 0.2703 0.8748 0.9527; neighbours 3 Mn at 1.88 Å
O ×2 at 0.2703 0.3751 0.9526; neighbours 3 Mn at 1.87 Å
O ×2 at 0.3901 0.8753 0.3481; neighbours 3 Mn at 1.87–1.89 Å
O ×2 at 0.3903 0.3747 0.3480; neighbours 3 Mn at 1.87 Å
O ×2 at 0.6447 0.6245 0.8358; neighbours 3 Mn at 1.94 Å, 1 Li at 1.99 Å
O ×2 at 0.6386 0.1254 0.8337; neighbours 3 Mn at 1.91 Å
O ×2 at 0.0549 0.1257 0.2043; neighbours 3 Mn at 1.90 Å
O ×2 at 0.0539 0.6244 0.2026; neighbours 3 Mn at 1.92 Å
O ×2 at 0.3513 0.1256 0.1567; neighbours 3 Mn at 1.90 Å
O ×2 at 0.3484 0.6244 0.1553; neighbours 3 Mn at 1.91 Å
O ×2 at 0.9344 0.6246 0.7902; neighbours 3 Mn at 1.94 Å, 1 Li at 1.99 Å
O ×2 at 0.9337 0.1251 0.7867; neighbours 3 Mn at 1.91 Å
Volume 267.7 Å³ per formula unit, formation energy -4531 kJ/mol

Li13Mn8O24
Space group P-1 (No. 2), 45 atoms in the conventional cell
Cell: a = 4.885 Å, b = 8.497 Å, c = 9.976 Å, α = 72.62 °, β = 80.06 °, γ = 89.45 °
Li ×2 at 0.7584 0.0749 0.2509; neighbours 6 O at 2.00–2.19 Å
Li ×2 at 0.7696 0.0785 0.7482; neighbours 6 O at 1.98–2.18 Å
Li ×1 at 0.0000 0.0000 0.5000; neighbours 6 O at 2.03–2.07 Å
Li ×2 at 0.2437 0.2496 0.2529; neighbours 6 O at 1.93–2.19 Å
Li ×2 at 0.2856 0.5810 0.2639; neighbours 6 O at 1.98–2.40 Å
Li ×2 at 0.2470 0.2525 0.7424; neighbours 6 O at 1.94–2.21 Å
Li ×2 at 0.2691 0.5717 0.7375; neighbours 6 O at 2.00–2.37 Å
Mn ×2 at 0.9781 0.3359 0.9955; neighbours 6 O at 1.79–1.93 Å, 1 Mn at 2.81 Å
Mn ×2 at 0.9978 0.3362 0.4995; neighbours 6 O at 1.86–1.93 Å, 1 Mn at 2.79 Å
Mn ×2 at 0.5118 0.8340 0.0042; neighbours 6 O at 1.84–1.91 Å, 2 Mn at 2.80 Å
Mn ×2 at 0.4988 0.8315 0.5005; neighbours 6 O at 1.88–1.92 Å
O ×2 at 0.8602 0.8609 0.3848; neighbours 2 Mn at 1.91–1.93 Å, 4 Li at 1.95–2.07 Å
O ×2 at 0.8584 0.2188 0.3865; neighbours 2 Mn at 1.88–1.92 Å, 4 Li at 2.00–2.19 Å
O ×2 at 0.9111 0.5407 0.3849; neighbours 2 Mn at 1.86–1.88 Å, 3 Li at 1.98–2.07 Å
O ×2 at 0.0757 0.4610 0.1142; neighbours 2 Mn at 1.79–1.93 Å, 3 Li at 2.00–2.40 Å
O ×2 at 0.8581 0.8473 0.8875; neighbours 2 Mn at 1.86–1.91 Å, 3 Li at 1.96–2.13 Å
O ×2 at 0.8428 0.2289 0.8830; neighbours 2 Mn at 1.84–1.88 Å, 3 Li at 2.01–2.19 Å
O ×2 at 0.3553 0.3553 0.3823; neighbours 2 Mn at 1.88–1.91 Å, 3 Li at 1.93–2.00 Å
O ×2 at 0.3570 0.7237 0.3865; neighbours 2 Mn at 1.88 Å, 3 Li at 1.98–2.11 Å
O ×2 at 0.3949 0.0389 0.3878; neighbours 2 Mn at 1.90 Å, 4 Li at 2.01–2.16 Å
O ×2 at 0.5866 0.9632 0.1140; neighbours 2 Mn at 1.84–1.89 Å, 3 Li at 1.98–2.21 Å
O ×2 at 0.3424 0.3515 0.8813; neighbours 2 Mn at 1.87–1.92 Å, 3 Li at 1.94–2.08 Å
O ×2 at 0.3547 0.7254 0.8905; neighbours 2 Mn at 1.80–1.91 Å, 3 Li at 2.00–2.37 Å
Volume 388.9 Å³ per formula unit, formation energy -8740 kJ/mol

Li4Mn3O7
Space group C2/m (No. 12), 56 atoms in the conventional cell
Cell: a = 33.734 Å, b = 2.814 Å, c = 5.150 Å, β = 96.28 °
Li ×4 at 0.0681 0.0000 0.3710; neighbours 6 O at 1.98–2.17 Å
Li ×4 at 0.1411 0.5000 0.2367; neighbours 6 O at 2.08–2.29 Å
Li ×4 at 0.2138 0.0000 0.0789; neighbours 6 O at 2.08–2.18 Å
Li ×2 at 0.5000 0.0000 0.5000; neighbours 6 O at 2.13–2.28 Å
Li ×2 at 0.0000 0.0000 0.0000; neighbours 6 O at 2.03–2.09 Å
Mn ×4 at 0.0673 0.5000 0.8959; neighbours 6 O at 1.77–2.15 Å, 2 Mn at 2.81 Å
Mn ×4 at 0.1406 0.0000 0.7454; neighbours 6 O at 1.92–2.27 Å, 2 Mn at 2.81 Å
Mn ×4 at 0.2133 0.5000 0.5794; neighbours 6 O at 1.92–2.25 Å, 2 Mn at 2.81 Å
O ×4 at 0.0388 0.0000 0.7093; neighbours 2 Mn at 1.90 Å, 4 Li at 2.09–2.13 Å
O ×4 at 0.1068 0.5000 0.5963; neighbours 3 Mn at 1.92–2.15 Å, 3 Li at 2.17–2.29 Å
O ×4 at 0.1804 0.0000 0.4177; neighbours 3 Mn at 1.92–2.27 Å, 3 Li at 2.08–2.18 Å
O ×4 at 0.2538 0.5000 0.2596; neighbours 3 Mn at 1.92–2.25 Å, 3 Li at 2.09–2.16 Å
O ×4 at 0.3258 0.0000 0.0983; neighbours 3 Mn at 1.93–2.23 Å, 3 Li at 2.08–2.16 Å
O ×4 at 0.4617 0.0000 0.8380; neighbours 1 Mn at 1.77 Å, 5 Li at 1.98–2.28 Å
O ×4 at 0.3983 0.5000 0.9484; neighbours 3 Mn at 1.94–2.16 Å, 3 Li at 2.09 Å
Volume 121.5 Å³ per formula unit, formation energy -2931 kJ/mol